# Crystal structures (computed, ±0.05 eV/atom)

SrCaCeGeO6
Space group F-43m (No. 216), 40 atoms in the conventional cell
Cell: a = 8.093 Å
Sr ×4 at 0.2500 0.2500 0.7500; neighbours 12 O at 2.87 Å
Ca ×4 at 0.7500 0.7500 0.2500; neighbours 12 O at 2.87 Å
Ce ×4 at 0.5000 0.0000 0.0000; neighbours 6 O at 2.17 Å
Ge ×4 at 0.0000 0.0000 0.0000; neighbours 6 O at 1.88 Å
O ×24 at 0.7682 0.0000 0.0000; neighbours 1 Ge at 1.88 Å, 1 Ce at 2.17 Å, 2 Sr at 2.87 Å, 2 Ca at 2.87 Å
Volume 132.5 Å³ per formula unit, formation energy -2.973 eV/atom

---

TlSr2YFe2O7
Space group P4/mmm (No. 123), 13 atoms in the conventional cell
Cell: a = 3.801 Å, c = 12.826 Å
Sr ×2 at 0.5000 0.5000 0.8121; neighbours 9 O at 2.41–3.22 Å
Y ×1 at 0.5000 0.5000 0.5000; neighbours 8 O at 2.36 Å
Tl ×1 at 0.0000 0.0000 0.0000; neighbours 6 O at 2.64–2.69 Å
Fe ×2 at 0.0000 0.0000 0.6492; neighbours 5 O at 1.86–1.97 Å
O ×4 at 0.5000 0.0000 0.6093; neighbours 2 Fe at 1.97 Å, 2 Y at 2.36 Å, 2 Sr at 3.22 Å
O ×2 at 0.0000 0.0000 0.7944; neighbours 1 Fe at 1.86 Å, 1 Tl at 2.64 Å, 4 Sr at 2.70 Å
O ×1 at 0.5000 0.5000 0.0000; neighbours 2 Sr at 2.41 Å, 4 Tl at 2.69 Å
Volume 185.3 Å³ per formula unit, formation energy -2.403 eV/atom

---

LiFeSiO4
Space group P6_422 (No. 181), 84 atoms in the conventional cell
Cell: a = 10.764 Å, c = 11.330 Å
Li ×6 at 0.5000 0.5000 0.3502; neighbours 4 O at 2.03 Å
Li ×3 at 0.5000 0.5000 0.6667; neighbours 4 O at 2.08 Å
Li ×3 at 0.0000 0.0000 0.5000; neighbours 4 O at 2.02 Å
Fe ×6 at 0.7483 0.7483 0.6667; neighbours 4 O at 1.84 Å
Fe ×6 at 0.7578 0.5156 0.0000; neighbours 4 O at 1.84–1.85 Å
Si ×6 at 0.7507 0.7507 0.1667; neighbours 4 O at 1.62 Å
Si ×6 at 0.7447 0.4895 0.5000; neighbours 4 O at 1.62 Å
O ×12 at 0.8859 0.7938 0.7808; neighbours 1 Si at 1.63 Å, 1 Fe at 1.84 Å, 1 Li at 2.02 Å
O ×12 at 0.6893 0.6277 0.0655; neighbours 1 Si at 1.62 Å, 1 Fe at 1.85 Å, 1 Li at 2.03 Å
O ×12 at 0.7030 0.5779 0.5928; neighbours 1 Si at 1.63 Å, 1 Fe at 1.85 Å, 1 Li at 2.08 Å
O ×12 at 0.6019 0.4046 0.9055; neighbours 1 Si at 1.62 Å, 1 Fe at 1.84 Å, 1 Li at 2.04 Å
Volume 94.7 Å³ per formula unit, formation energy -2.431 eV/atom

---

LiIrCd2
Space group Fm-3m (No. 225), 16 atoms in the conventional cell
Cell: a = 6.406 Å
Li ×4 at 0.0000 0.0000 0.5000; neighbours 8 Cd at 2.77 Å, 6 Ir at 3.20 Å
Cd ×8 at 0.7500 0.7500 0.2500; neighbours 4 Li at 2.77 Å, 4 Ir at 2.77 Å, 6 Cd at 3.20 Å
Ir ×4 at 0.5000 0.5000 0.0000; neighbours 8 Cd at 2.77 Å, 6 Li at 3.20 Å
Volume 65.7 Å³ per formula unit, formation energy -0.115 eV/atom